Relaxed crystal structure (calculated, ±5 kJ/mol per atom)

SmNi2Bi2
Space group P4/nmm (No. 129), 10 atoms in the conventional cell, origin choice 2
Cell: a = 4.571 Å, c = 10.027 Å
Sm ×2 at 0.7500 0.7500 0.7661
Ni ×2 at 0.7500 0.7500 0.3758
Ni ×2 at 0.2500 0.7500 0.0000
Bi ×2 at 0.7500 0.7500 0.1262
Bi ×2 at 0.2500 0.7500 0.5000
Volume 104.7 Å³ per formula unit, formation energy -204 kJ/mol
Same arrangement of atoms: PrNi2As2, ThNi2P2, LaIr2As2, ThPt2Ge2